## Crystal structures (calculated, ±0.05 eV per atom)

MoBr2
Space group Cmce (No. 64), 72 atoms in the conventional cell
Cell: a = 14.661 Å, b = 11.713 Å, c = 11.729 Å
Mo ×8 at 0.0000 0.0656 0.3560; neighbours 5 Br at 2.59–2.65 Å, 4 Mo at 2.62 Å
Mo ×8 at 0.0000 0.8557 0.4346; neighbours 5 Br at 2.59–2.64 Å, 4 Mo at 2.62 Å
Mo ×8 at 0.1268 0.5000 0.0000; neighbours 5 Br at 2.55–2.60 Å, 4 Mo at 2.63 Å
Br ×8 at 0.0000 0.6443 0.3554; neighbours 2 Mo at 2.64 Å
Br ×8 at 0.3005 0.5000 0.0000; neighbours 1 Mo at 2.55 Å
Br ×16 at 0.8750 0.2075 0.4221; neighbours 3 Mo at 2.59 Å
Br ×16 at 0.6246 0.5781 0.7073; neighbours 3 Mo at 2.59 Å
Volume 83.9 Å³ per formula unit, formation energy -2.22 eV per formula unit

HSbO3
Space group I4_1/amd (No. 141), 40 atoms in the conventional cell, origin choice 2
Cell: a = 7.467 Å, c = 9.877 Å
Sb ×8 at 0.2500 0.7500 0.7500; neighbours 6 O at 1.92–2.05 Å
H ×8 at 0.5000 0.7500 0.5672; neighbours 1 O at 0.97 Å
O ×16 at 0.1860 0.0640 0.3750; neighbours 2 Sb at 1.92 Å
O ×8 at 0.5000 0.7500 0.6650; neighbours 1 H at 0.97 Å, 2 Sb at 2.05 Å
Volume 68.8 Å³ per formula unit, formation energy -6.66 eV per formula unit

TlCu2Se2
Space group I4/mmm (No. 139), 10 atoms in the conventional cell
Cell: a = 3.830 Å, c = 13.930 Å
Tl ×2 at 0.5000 0.5000 0.5000; neighbours 8 Se at 3.34 Å
Cu ×4 at 0.0000 0.5000 0.2500; neighbours 4 Se at 2.45 Å
Se ×4 at 0.5000 0.5000 0.1401; neighbours 4 Cu at 2.45 Å, 4 Tl at 3.34 Å
Volume 102.2 Å³ per formula unit, formation energy -1.52 eV per formula unit

Li2PtO3
Space group C2 (No. 5), 144 atoms in the conventional cell
Cell: a = 5.155 Å, b = 8.923 Å, c = 28.533 Å, β = 90.03 °
Li ×2 at 0.5000 0.8325 0.0000; neighbours 6 O at 2.10–2.12 Å
Li ×4 at 0.8262 0.8356 0.0833; neighbours 6 O at 2.11–2.16 Å
Li ×4 at 0.3400 0.9977 0.0833; neighbours 6 O at 2.10–2.16 Å
Li ×4 at 0.3337 0.6665 0.0833; neighbours 6 O at 2.07–2.16 Å
Li ×4 at 0.6677 0.0004 0.1666; neighbours 6 O at 2.10–2.12 Å
Li ×4 at 0.4994 0.8380 0.2500; neighbours 6 O at 2.11–2.17 Å
Li ×4 at 0.9990 0.0001 0.2499; neighbours 6 O at 2.07–2.17 Å
Li ×4 at 0.5000 0.1619 0.2500; neighbours 6 O at 2.11–2.16 Å
Li ×4 at 0.3331 0.0000 0.3333; neighbours 6 O at 2.10 Å
Li ×4 at 0.1666 0.8382 0.4166; neighbours 6 O at 2.11–2.16 Å
Li ×4 at 0.6666 0.0000 0.4166; neighbours 6 O at 2.07–2.16 Å
Li ×4 at 0.1666 0.1618 0.4166; neighbours 6 O at 2.11–2.16 Å
Li ×2 at 0.5000 0.5000 0.5000; neighbours 6 O at 2.10 Å
Pt ×2 at 0.5000 0.1666 0.0000; neighbours 6 O at 2.02 Å
Pt ×2 at 0.5000 0.4999 0.0000; neighbours 6 O at 2.02 Å
Pt ×4 at 0.6666 0.3333 0.1666; neighbours 6 O at 2.02 Å
Pt ×4 at 0.6667 0.6667 0.1666; neighbours 6 O at 2.02 Å
Pt ×4 at 0.8332 0.8333 0.3333; neighbours 6 O at 2.02 Å
Pt ×4 at 0.8332 0.1668 0.3333; neighbours 6 O at 2.02 Å
Pt ×2 at 0.5000 0.8333 0.5000; neighbours 6 O at 2.02 Å
Pt ×2 at 0.5000 0.1668 0.5000; neighbours 6 O at 2.02 Å
O ×4 at 0.6740 0.0065 0.0394; neighbours 2 Pt at 2.02 Å, 4 Li at 2.07–2.13 Å
O ×4 at 0.6535 0.3330 0.0390; neighbours 2 Pt at 2.02 Å, 4 Li at 2.10–2.16 Å
O ×4 at 0.1735 0.1599 0.0390; neighbours 2 Pt at 2.02 Å, 4 Li at 2.10–2.16 Å
O ×4 at 0.4934 0.8265 0.1273; neighbours 2 Pt at 2.02 Å, 4 Li at 2.07–2.13 Å
O ×4 at 0.4935 0.1734 0.1276; neighbours 2 Pt at 2.02 Å, 4 Li at 2.10–2.16 Å
O ×4 at 0.0131 1.0000 0.1276; neighbours 2 Pt at 2.02 Å, 4 Li at 2.10–2.16 Å
O ×4 at 0.3198 0.0003 0.2060; neighbours 2 Pt at 2.02 Å, 4 Li at 2.07–2.13 Å
O ×4 at 0.3405 0.3268 0.2056; neighbours 2 Pt at 2.02 Å, 4 Li at 2.10–2.17 Å
O ×4 at 0.3401 0.6733 0.2057; neighbours 2 Pt at 2.02 Å, 4 Li at 2.10–2.16 Å
O ×4 at 0.6602 0.3266 0.2943; neighbours 2 Pt at 2.02 Å, 4 Li at 2.10–2.17 Å
O ×4 at 0.6601 0.6735 0.2943; neighbours 2 Pt at 2.02 Å, 4 Li at 2.10–2.17 Å
O ×4 at 0.6799 0.0000 0.2939; neighbours 2 Pt at 2.03 Å, 4 Li at 2.07–2.13 Å
O ×4 at 0.9865 0.0000 0.3727; neighbours 2 Pt at 2.03 Å, 4 Li at 2.07–2.12 Å
O ×4 at 0.5064 0.8266 0.3723; neighbours 2 Pt at 2.02 Å, 4 Li at 2.11–2.16 Å
O ×4 at 0.5064 0.1735 0.3723; neighbours 2 Pt at 2.02 Å, 4 Li at 2.11–2.16 Å
O ×4 at 0.3269 0.3266 0.4610; neighbours 2 Pt at 2.02 Å, 4 Li at 2.10–2.16 Å
O ×4 at 0.3269 0.6735 0.4610; neighbours 2 Pt at 2.02 Å, 4 Li at 2.10–2.16 Å
O ×4 at 0.3468 0.0000 0.4606; neighbours 2 Pt at 2.03 Å, 4 Li at 2.07–2.13 Å
Volume 54.7 Å³ per formula unit, formation energy -9.09 eV per formula unit